## Crystal structure (calculated, machine-learned potential, ±0.03 eV per atom)

NaBaZrF7
Space group Pnma (No. 62), 40 atoms in the conventional cell
Cell: a = 9.015 Å, b = 5.512 Å, c = 11.074 Å
Ba ×4 at 0.5283 0.7500 0.3269
Na ×4 at 0.6358 0.7500 0.9461
Zr ×4 at 0.2510 0.7500 0.8595
F ×8 at 0.2781 0.4973 0.2238
F ×8 at 0.5748 0.0179 0.1125
F ×8 at 0.3301 0.4912 0.4838
F ×4 at 0.4800 0.2500 0.3292
Volume 137.6 Å³ per formula unit, formation energy -39.34 eV per formula unit